Relaxed crystal structure (calculated, machine-learned potential, ±3 kJ/mol per atom)

Cu3F
Space group P1 (No. 1), 8 atoms in the conventional cell
Cell: a = 4.245 Å, b = 4.248 Å, c = 6.031 Å, α = 99.54 °, β = 99.30 °, γ = 94.74 °
Cu ×1 at 0.3112 0.3135 0.0053; neighbours 12 Cu at 2.45–3.22 Å
Cu ×1 at 0.3090 0.8676 0.2217; neighbours 2 F at 2.06 Å, 5 Cu at 2.47–2.50 Å
Cu ×1 at 0.2057 0.7574 0.7985; neighbours 1 F at 1.91 Å, 5 Cu at 2.45–2.48 Å
Cu ×1 at 0.7542 0.7508 0.0052; neighbours 12 Cu at 2.45–3.22 Å
Cu ×1 at 0.7560 0.2012 0.7992; neighbours 1 F at 1.91 Å, 5 Cu at 2.45–2.48 Å
Cu ×1 at 0.8651 0.3074 0.2223; neighbours 2 F at 2.07 Å, 5 Cu at 2.47–2.50 Å
F ×1 at 0.1435 0.6574 0.4734; neighbours 3 Cu at 1.91–2.07 Å
F ×1 at 0.6553 0.1447 0.4744; neighbours 3 Cu at 1.91–2.07 Å
Volume 52.6 Å³ per formula unit, formation energy -177 kJ/mol


Relaxed crystal structures (±5 kJ/mol per atom)

CuFe2H4O2F8
Space group C2/c (No. 15), 68 atoms in the conventional cell
Cell: a = 7.480 Å, b = 7.454 Å, c = 12.959 Å, β = 90.47 °
Fe ×8 at 0.7499 0.4475 0.7526; neighbours 6 F at 1.90–1.93 Å
Cu ×4 at 0.2500 0.7500 0.5000; neighbours 2 F at 1.89 Å, 2 O at 1.92 Å
H ×8 at 0.9169 0.3331 0.9622; neighbours 1 O at 0.97 Å
H ×8 at 0.0813 0.8321 0.9605; neighbours 1 O at 0.97 Å
O ×8 at 0.9929 0.2521 0.0018; neighbours 2 H at 0.97 Å, 1 Cu at 1.92 Å
F ×8 at 0.8082 0.1962 0.7619; neighbours 2 Fe at 1.91 Å
F ×8 at 0.7520 0.4261 0.6052; neighbours 1 Cu at 1.89 Å, 1 Fe at 1.92 Å
F ×8 at 0.7480 0.4612 0.8991; neighbours 1 Fe at 1.90 Å
F ×4 at 0.0000 0.8877 0.7500; neighbours 2 Fe at 1.92 Å
F ×4 at 0.0000 0.5042 0.7500; neighbours 2 Fe at 1.92 Å
Volume 180.6 Å³ per formula unit, formation energy -3213 kJ/mol

Rb2CuFeF6
Space group Fm-3m (No. 225), 40 atoms in the conventional cell
Cell: a = 8.333 Å
Rb ×8 at 0.7500 0.2500 0.7500; neighbours 12 F at 2.95 Å
Fe ×4 at 0.0000 0.0000 0.0000; neighbours 6 F at 1.94 Å
Cu ×4 at 0.0000 0.5000 0.0000; neighbours 6 F at 2.23 Å
F ×24 at 0.5000 0.5000 0.2325; neighbours 1 Fe at 1.94 Å, 1 Cu at 2.23 Å, 4 Rb at 2.95 Å
Volume 144.7 Å³ per formula unit, formation energy -2480 kJ/mol
Same arrangement of atoms: Ba2VMoO6, Rb2LiYF6, Cs2KAuBr6, Cs2NaAuF6

KCuGaF6
Space group P2_1/c (No. 14), 36 atoms in the conventional cell
Cell: a = 7.253 Å, b = 9.812 Å, c = 6.709 Å, β = 93.71 °
K ×4 at 0.7602 0.8855 0.9982; neighbours 9 F at 2.79–2.96 Å
Ga ×2 at 0.5000 0.0000 0.5000; neighbours 6 F at 1.85–1.90 Å
Ga ×2 at 0.0000 0.5000 0.0000; neighbours 6 F at 1.84–1.91 Å
Cu ×4 at 0.7443 0.2668 0.6796; neighbours 6 F at 1.88–2.31 Å
F ×4 at 0.5546 0.0577 0.2483; neighbours 1 Ga at 1.85 Å, 1 Cu at 2.27 Å, 2 K at 2.79–2.87 Å
F ×4 at 0.2456 0.0168 0.4159; neighbours 2 Ga at 1.90 Å, 1 K at 2.94 Å
F ×4 at 0.5072 0.1815 0.5932; neighbours 1 Ga at 1.89 Å, 1 Cu at 1.97 Å, 1 K at 2.83 Å
F ×4 at 0.9745 0.8353 0.3693; neighbours 1 Ga at 1.84 Å, 1 Cu at 2.31 Å, 2 K at 2.83–2.89 Å
F ×4 at 0.2449 0.6668 0.5816; neighbours 2 Cu at 1.88 Å, 1 K at 2.81 Å
F ×4 at 0.0753 0.5891 0.2402; neighbours 1 Ga at 1.88 Å, 1 Cu at 1.98 Å, 2 K at 2.87–2.96 Å
Volume 119.1 Å³ per formula unit, formation energy -2312 kJ/mol